# Crystal structures (calculated, ±0.03 eV/atom)

### MgNi2O4
Space group Pnma (No. 62), 28 atoms in the conventional cell
Cell: a = 8.604 Å, b = 2.846 Å, c = 10.067 Å
Mg ×4 at 0.2533 0.7500 0.8375
Ni ×4 at 0.4179 0.2500 0.6004
Ni ×4 at 0.5643 0.7500 0.8855
O ×4 at 0.9048 0.2500 0.5765
O ×4 at 0.0217 0.2500 0.2100
O ×4 at 0.6194 0.2500 0.5286
O ×4 at 0.7820 0.7500 0.3214
Volume 61.6 Å³ per formula unit, formation energy −1.573 eV/atom

---

### Na6Hf2Sn2Si5SO24
Space group P1 (No. 1), 120 atoms in the conventional cell
Cell: a = 8.919 Å, b = 8.934 Å, c = 22.436 Å, α = 89.68 °, β = 89.73 °, γ = 60.08 °
Na: neighbours 4 to 8 O at 2.23–3.00 Å
Hf: neighbours 6 O at 1.94–2.32 Å
Si: neighbours 4 O at 1.60–1.65 Å
Sn: neighbours 6 O at 1.93–2.33 Å
S: neighbours 4 O at 1.46–1.49 Å
O: neighbours 0 to 1 Si at 1.60–1.65 Å, 0 to 1 Hf at 1.94–2.32 Å, 0 to 3 Na at 2.23–3.00 Å, 0 to 1 Sn at 1.93–2.33 Å, 0 to 1 S at 1.46–1.49 Å
Volume 516.5 Å³ per formula unit, formation energy −2.719 eV/atom

---

### CeSe2
Space group P4_2/mnm (No. 136), 6 atoms in the conventional cell
Cell: a = 6.603 Å, c = 4.281 Å
Ce ×2 at 0.0000 0.0000 0.5000
Se ×4 at 0.3050 0.6950 0.5000
Volume 93.3 Å³ per formula unit, formation energy −1.562 eV/atom

# Crystal structures (±0.03 eV per atom)

CaCu2Ni2O8
Space group P2_1/c (No. 14), 52 atoms in the conventional cell
Cell: a = 6.100 Å, b = 8.602 Å, c = 10.693 Å, β = 107.57 °
Ca ×4 at 0.0591 0.2924 0.0067; neighbours 8 O at 2.26–3.15 Å
Cu ×4 at 0.6502 0.2267 0.1588; neighbours 5 O at 1.79–2.10 Å
Cu ×4 at 0.5335 0.0626 0.3573; neighbours 5 O at 1.82–2.41 Å
Ni ×4 at 0.0078 0.4870 0.2569; neighbours 5 O at 1.83–2.02 Å
Ni ×4 at 0.6193 0.0566 0.9070; neighbours 6 O at 1.81–1.99 Å
O ×4 at 0.9524 0.2155 0.7043; neighbours 1 Cu at 1.83 Å, 1 Ni at 1.83 Å, 1 Ca at 2.39 Å
O ×4 at 0.8387 0.0313 0.3671; neighbours 1 Cu at 1.85 Å, 1 Ni at 1.88 Å, 2 Ca at 2.26–2.43 Å
O ×4 at 0.3056 0.5126 0.4039; neighbours 3 Ni at 1.97–2.02 Å, 1 Cu at 2.01 Å
O ×4 at 0.2425 0.0623 0.3723; neighbours 1 Cu at 1.83 Å, 1 Ni at 1.84 Å, 1 Ca at 2.42 Å
O ×4 at 0.6312 0.8519 0.8658; neighbours 2 Cu at 1.79–2.41 Å, 1 Ni at 1.82 Å, 1 Ca at 2.33 Å
O ×4 at 0.4779 0.8831 0.2632; neighbours 1 Ni at 1.81 Å, 2 Cu at 1.82–1.87 Å
O ×4 at 0.0881 0.5557 0.6005; neighbours 2 Ni at 1.81–1.83 Å, 2 Ca at 2.38–3.15 Å
O ×4 at 0.6231 0.2365 0.4605; neighbours 2 Cu at 1.84–2.10 Å, 1 Ni at 1.87 Å, 1 Ca at 2.57 Å
Volume 133.7 Å³ per formula unit, formation energy -12.64 eV per formula unit

InGaS3
Space group Cmc2_1 (No. 36), 20 atoms in the conventional cell
Cell: a = 3.754 Å, b = 19.073 Å, c = 6.127 Å
In ×4 at 0.5000 0.8333 0.5019; neighbours 6 S at 2.53–2.66 Å
Ga ×4 at 0.0000 0.8859 0.0568; neighbours 4 S at 2.23–2.33 Å
S ×4 at 0.0000 0.8973 0.6939; neighbours 1 Ga at 2.23 Å, 2 In at 2.53 Å
S ×4 at 0.0000 0.5642 0.7100; neighbours 2 Ga at 2.30 Å, 1 In at 2.65 Å
S ×4 at 0.0000 0.7794 0.2434; neighbours 1 Ga at 2.33 Å, 3 In at 2.61–2.66 Å
Volume 109.7 Å³ per formula unit, formation energy -4.04 eV per formula unit